# Relaxed crystal structures (calculated, ±5 kJ/mol per atom)

### Y2Fe14C
Space group P4_2/mnm (No. 136), 68 atoms in the conventional cell
Cell: a = 8.717 Å, c = 11.772 Å
Y ×4 at 0.8554 0.8554 0.0000; neighbours 1 C at 2.78 Å, 16 Fe at 3.00–3.34 Å, 3 Y at 3.56–3.66 Å
Y ×4 at 0.7410 0.2590 0.0000; neighbours 16 Fe at 2.97–3.23 Å, 2 Y at 3.66 Å
Fe ×16 at 0.5640 0.7738 0.1221; neighbours 1 C at 1.99 Å, 10 Fe at 2.46–2.87 Å, 2 Y at 3.00–3.04 Å
Fe ×16 at 0.5349 0.8580 0.3248; neighbours 10 Fe at 2.36–2.61 Å, 2 Y at 2.97–3.19 Å
Fe ×8 at 0.8162 0.8162 0.2549; neighbours 12 Fe at 2.61–2.78 Å, 2 Y at 2.97–3.04 Å
Fe ×4 at 0.5000 0.0000 0.0000; neighbours 8 Fe at 2.42–2.50 Å, 4 Y at 3.08–3.34 Å
Fe ×8 at 0.5969 0.5969 0.2971; neighbours 9 Fe at 2.36–2.75 Å, 3 Y at 3.11–3.21 Å
Fe ×4 at 0.5000 0.5000 0.1077; neighbours 2 C at 2.04 Å, 9 Fe at 2.46–2.78 Å, 2 Y at 3.23 Å
C ×4 at 0.6301 0.6301 0.0000; neighbours 6 Fe at 1.99–2.04 Å, 1 Y at 2.78 Å
Volume 223.6 Å³ per formula unit, formation energy -80 kJ/mol

### Y2Fe17C
Space group Amm2 (No. 38), 80 atoms in the conventional cell
Cell: a = 8.263 Å, b = 8.536 Å, c = 14.852 Å
Y ×2 at 0.0000 0.0000 0.6681; neighbours 2 C at 2.50 Å, 20 Fe at 2.95–3.28 Å
Y ×2 at 0.5000 0.5000 0.8336; neighbours 20 Fe at 2.94–3.20 Å
Y ×2 at 0.0000 0.0000 0.9970; neighbours 2 C at 2.47 Å, 18 Fe at 2.99–3.38 Å, 2 Y at 4.13 Å
Y ×2 at 0.5000 0.5000 0.5003; neighbours 18 Fe at 3.01–3.33 Å, 2 Y at 4.13 Å
Fe ×4 at 0.0000 0.3611 0.6907; neighbours 1 C at 1.86 Å, 10 Fe at 2.37–2.70 Å, 2 Y at 3.10 Å
Fe ×4 at 0.0000 0.7915 0.8355; neighbours 10 Fe at 2.40–2.76 Å, 2 Y at 2.99–3.06 Å
Fe ×4 at 0.0000 0.3546 0.9735; neighbours 1 C at 1.86 Å, 10 Fe at 2.40–2.70 Å, 2 Y at 3.05–3.15 Å
Fe ×4 at 0.5000 0.1426 0.8143; neighbours 10 Fe at 2.44–2.77 Å, 2 Y at 3.02–3.06 Å
Fe ×4 at 0.5000 0.7087 0.6644; neighbours 10 Fe at 2.43–2.75 Å, 2 Y at 3.02–3.08 Å
Fe ×4 at 0.5000 0.1497 0.5222; neighbours 10 Fe at 2.43–2.76 Å, 2 Y at 3.01–3.08 Å
Fe ×8 at 0.2318 0.7505 0.5835; neighbours 1 C at 1.92 Å, 9 Fe at 2.48–2.67 Å, 3 Y at 3.13–3.32 Å
Fe ×4 at 0.2316 0.0000 0.8335; neighbours 9 Fe at 2.48–2.68 Å, 3 Y at 3.09–3.33 Å
Fe ×8 at 0.2698 0.7505 0.9163; neighbours 9 Fe at 2.46–2.68 Å, 3 Y at 3.11–3.31 Å
Fe ×4 at 0.2717 0.5000 0.6673; neighbours 9 Fe at 2.46–2.68 Å, 3 Y at 3.11–3.38 Å
Fe ×4 at 0.6425 0.0000 0.6668; neighbours 13 Fe at 2.36–2.77 Å, 1 Y at 2.95 Å
Fe ×4 at 0.8559 0.5000 0.8332; neighbours 13 Fe at 2.38–2.76 Å, 1 Y at 2.94 Å
Fe ×8 at 0.2519 0.2513 0.7508; neighbours 10 Fe at 2.44–2.63 Å, 2 Y at 3.20–3.23 Å
Fe ×4 at 0.2532 0.5000 0.9983; neighbours 10 Fe at 2.43–2.65 Å, 2 Y at 3.18–3.28 Å
C ×4 at 0.0000 0.7482 0.5826; neighbours 4 Fe at 1.86–1.92 Å, 2 Y at 2.47–2.50 Å
Volume 261.9 Å³ per formula unit, formation energy -41 kJ/mol

### Y2Fe17C
Space group C2/m (No. 12), 40 atoms in the conventional cell
Cell: a = 9.623 Å, b = 8.597 Å, c = 6.410 Å, β = 99.03 °
Y ×4 at 0.6606 0.0000 0.3454; neighbours 1 C at 2.49 Å, 19 Fe at 3.01–3.30 Å, 1 Y at 3.92 Å
Fe ×4 at 0.3435 0.0000 0.1514; neighbours 1 C at 1.92 Å, 9 Fe at 2.47–2.67 Å, 3 Y at 3.11–3.23 Å
Fe ×8 at 0.5967 0.7477 0.6539; neighbours 9 Fe at 2.46–2.66 Å, 3 Y at 3.06–3.29 Å
Fe ×4 at 0.9038 0.0000 0.0969; neighbours 13 Fe at 2.39–2.76 Å, 1 Y at 3.03 Å
Fe ×2 at 0.5000 0.5000 0.5000; neighbours 10 Fe at 2.43–2.60 Å, 2 Y at 3.26 Å
Fe ×4 at 0.2500 0.7500 0.0000; neighbours 10 Fe at 2.42–2.63 Å, 2 Y at 3.30 Å
Fe ×4 at 0.5000 0.7840 0.0000; neighbours 1 C at 1.86 Å, 10 Fe at 2.42–2.72 Å, 2 Y at 3.11 Å
Fe ×8 at 0.8545 0.8549 0.7080; neighbours 10 Fe at 2.43–2.76 Å, 2 Y at 3.01–3.07 Å
C ×2 at 0.5000 0.0000 0.0000; neighbours 4 Fe at 1.86–1.92 Å, 2 Y at 2.49 Å
Volume 261.8 Å³ per formula unit, formation energy -40 kJ/mol

### Y2Fe17C3
Space group P6_3/mmc (No. 194), 44 atoms in the conventional cell
Cell: a = 8.641 Å, c = 8.335 Å
Y ×2 at 0.3333 0.6667 0.7500; neighbours 3 C at 2.51 Å, 20 Fe at 2.98–3.25 Å
Y ×2 at 0.0000 0.0000 0.7500; neighbours 3 C at 2.48 Å, 18 Fe at 3.09–3.38 Å, 2 Y at 4.17 Å
Fe ×12 at 0.3805 0.0519 0.7500; neighbours 1 C at 1.87 Å, 10 Fe at 2.39–2.72 Å, 2 Y at 3.09–3.14 Å
Fe ×4 at 0.3333 0.6667 0.1080; neighbours 13 Fe at 2.37–2.72 Å, 1 Y at 2.98 Å
Fe ×12 at 0.1687 0.3375 0.5195; neighbours 1 C at 1.92 Å, 9 Fe at 2.48–2.68 Å, 3 Y at 3.12–3.38 Å
Fe ×6 at 0.5000 0.0000 0.5000; neighbours 10 Fe at 2.46–2.65 Å, 2 Y at 3.25 Å
C ×6 at 0.1654 0.3307 0.7500; neighbours 4 Fe at 1.87–1.92 Å, 2 Y at 2.48–2.51 Å
Volume 269.5 Å³ per formula unit, formation energy -127 kJ/mol
Same arrangement of atoms: Dy2Mn17C3, Er2Fe17C3, Tm2Fe17C3, Ho2Fe17C3